Crystal structures (computed, ±5 kJ/mol per atom)

TmTl
Space group Pm-3m (No. 221), 2 atoms in the conventional cell
Cell: a = 3.721 Å
Tm ×1 at 0.0000 0.0000 0.0000
Tl ×1 at 0.5000 0.5000 0.5000
Volume 51.5 Å³ per formula unit, formation energy -91 kJ/mol
Same arrangement of atoms: USb, NbN, LiMg, MgPm

YTmTl2
Space group Fm-3m (No. 225), 16 atoms in the conventional cell
Cell: a = 7.457 Å
Y ×4 at 0.0000 0.5000 0.5000
Tm ×4 at 0.5000 0.0000 0.0000
Tl ×8 at 0.7500 0.7500 0.2500
Volume 103.7 Å³ per formula unit, formation energy -194 kJ/mol
Same arrangement of atoms: CsRb2K, LiPmIn2, YbPrCd2, Mg2SmSc

Tm2ZnTl
Space group Fm-3m (No. 225), 16 atoms in the conventional cell
Cell: a = 7.248 Å
Tm ×8 at 0.2500 0.2500 0.2500
Tl ×4 at 0.5000 0.0000 0.0000
Zn ×4 at 0.0000 0.5000 0.5000
Volume 95.2 Å³ per formula unit, formation energy -156 kJ/mol
Same arrangement of atoms: Dy2ZnGa, MgGd2Cd, MgLa2Cd, MgNd2Al